Relaxed crystal structures (calculated, from a machine-learned potential, ±0.05 eV per atom)

### BaSn2Bi
Space group Cm (No. 8), 32 atoms in the conventional cell
Cell: a = 12.609 Å, b = 7.172 Å, c = 11.784 Å, β = 110.13 °
Ba ×2; neighbours 7 Sn at 3.48–3.65 Å, 5 Bi at 3.58–3.62 Å, 7 Ba at 4.96–5.26 Å
Ba ×2; neighbours 7 Bi at 3.59–3.64 Å, 5 Sn at 3.60–3.69 Å, 7 Ba at 4.99–5.26 Å
Ba ×2; neighbours 11 Sn at 3.51–3.66 Å, 1 Bi at 3.55 Å, 7 Ba at 4.76–5.16 Å
Ba ×2; neighbours 9 Sn at 3.58–3.66 Å, 3 Bi at 3.62 Å, 7 Ba at 4.76–5.17 Å
Sn ×2; neighbours 4 Sn at 2.98–3.28 Å, 2 Bi at 3.36 Å, 4 Ba at 3.53–3.61 Å
Sn ×4; neighbours 4 Sn at 2.97–3.26 Å, 2 Bi at 3.40–3.48 Å, 4 Ba at 3.51–3.66 Å
Sn ×2; neighbours 6 Sn at 2.98–3.40 Å, 4 Ba at 3.48–3.62 Å
Sn ×4; neighbours 5 Sn at 2.98–3.33 Å, 1 Bi at 3.35 Å, 4 Ba at 3.55–3.66 Å
Sn ×4; neighbours 3 Sn at 3.32–3.40 Å, 3 Bi at 3.37–3.54 Å, 4 Ba at 3.58–3.69 Å
Bi ×2; neighbours 4 Sn at 3.35–3.54 Å, 2 Bi at 3.54 Å, 4 Ba at 3.55–3.60 Å
Bi ×4; neighbours 3 Sn at 3.36–3.43 Å, 5 Bi at 3.54–3.67 Å, 4 Ba at 3.62–3.64 Å
Bi ×2; neighbours 4 Sn at 3.37–3.48 Å, 4 Ba at 3.58–3.62 Å, 4 Bi at 3.59–3.67 Å
Volume 125.1 Å³ per formula unit, formation energy -2.24 eV per formula unit

---

### Na7MgNb3Si6O24
Space group P3 (No. 143), 123 atoms in the conventional cell
Cell: a = 8.969 Å, c = 21.804 Å
Na ×3; neighbours 7 O at 2.33–2.91 Å
Na ×3; neighbours 7 O at 2.30–2.98 Å
Na ×3; neighbours 7 O at 2.35–2.97 Å
Na ×3; neighbours 7 O at 2.38–3.03 Å
Na ×3; neighbours 7 O at 2.24–3.00 Å
Na ×1; neighbours 6 O at 2.30–2.53 Å
Na ×1; neighbours 6 O at 2.46 Å
Na ×1; neighbours 6 O at 2.43 Å
Na ×1; neighbours 6 O at 2.33–2.56 Å
Na ×1; neighbours 6 O at 2.44–2.49 Å
Na ×1; neighbours 6 O at 2.39–2.50 Å
Mg ×1; neighbours 6 O at 1.97–2.21 Å
Mg ×1; neighbours 6 O at 2.06–2.13 Å
Mg ×1; neighbours 6 O at 2.05–2.11 Å
Nb ×1; neighbours 6 O at 1.94–1.98 Å
Nb ×1; neighbours 6 O at 1.91–2.03 Å
Nb ×1; neighbours 6 O at 1.91–2.05 Å
Nb ×1; neighbours 6 O at 1.94–2.00 Å
Nb ×1; neighbours 6 O at 1.94–2.01 Å
Nb ×1; neighbours 6 O at 1.90–2.02 Å
Nb ×1; neighbours 6 O at 1.88–2.04 Å
Nb ×1; neighbours 6 O at 1.95–1.99 Å
Nb ×1; neighbours 6 O at 1.90–2.06 Å
Si ×3; neighbours 4 O at 1.57–1.69 Å
Si ×3; neighbours 4 O at 1.58–1.68 Å
Si ×3; neighbours 4 O at 1.58–1.66 Å
Si ×3; neighbours 4 O at 1.58–1.65 Å
Si ×3; neighbours 4 O at 1.60–1.66 Å
Si ×3; neighbours 4 O at 1.57–1.65 Å
O ×3; neighbours 1 Si at 1.57 Å, 1 Mg at 1.97 Å, 1 Na at 2.24 Å
O ×3; neighbours 1 Si at 1.61 Å, 1 Nb at 1.94 Å
O ×3; neighbours 1 Si at 1.68 Å, 1 Nb at 1.91 Å, 2 Na at 2.45–2.98 Å
O ×3; neighbours 1 Si at 1.69 Å, 1 Nb at 1.91 Å, 2 Na at 2.48–2.91 Å
O ×3; neighbours 1 Si at 1.58 Å, 1 Mg at 2.06 Å, 2 Na at 2.38–2.43 Å
O ×3; neighbours 1 Si at 1.58 Å, 1 Mg at 2.05 Å, 2 Na at 2.33–2.42 Å
O ×3; neighbours 1 Si at 1.64 Å, 1 Nb at 1.94 Å
O ×3; neighbours 1 Si at 1.66 Å, 1 Nb at 1.94 Å, 1 Na at 2.80 Å
O ×3; neighbours 1 Si at 1.63 Å, 1 Nb at 1.90 Å, 1 Na at 3.03 Å
O ×3; neighbours 1 Si at 1.65 Å, 1 Nb at 1.88 Å, 1 Na at 2.97 Å
O ×3; neighbours 1 Si at 1.64 Å, 1 Nb at 1.95 Å, 2 Na at 2.87–3.00 Å
O ×3; neighbours 1 Si at 1.66 Å, 1 Nb at 1.90 Å, 1 Na at 2.73 Å
O ×3; neighbours 1 Si at 1.57 Å, 1 Mg at 2.21 Å, 3 Na at 2.30–2.45 Å
O ×3; neighbours 1 Si at 1.61 Å, 1 Nb at 1.98 Å, 1 Na at 2.47 Å
O ×3; neighbours 1 Si at 1.63 Å, 1 Nb at 2.03 Å, 3 Na at 2.35–2.92 Å
O ×3; neighbours 1 Si at 1.64 Å, 1 Nb at 2.05 Å, 3 Na at 2.38–2.88 Å
O ×3; neighbours 1 Si at 1.58 Å, 1 Mg at 2.13 Å, 3 Na at 2.30–2.43 Å
O ×3; neighbours 1 Si at 1.58 Å, 1 Mg at 2.11 Å, 3 Na at 2.33–2.38 Å
O ×3; neighbours 1 Si at 1.60 Å, 1 Nb at 2.00 Å, 1 Na at 2.44 Å
O ×3; neighbours 1 Si at 1.63 Å, 1 Nb at 2.01 Å, 3 Na at 2.50–2.56 Å
O ×3; neighbours 1 Si at 1.65 Å, 1 Nb at 2.02 Å, 3 Na at 2.47–2.62 Å
O ×3; neighbours 1 Si at 1.64 Å, 1 Nb at 2.04 Å, 3 Na at 2.39–2.65 Å
O ×3; neighbours 1 Si at 1.67 Å, 1 Nb at 1.99 Å, 3 Na at 2.44–2.57 Å
O ×3; neighbours 1 Si at 1.63 Å, 1 Nb at 2.06 Å, 3 Na at 2.39–2.55 Å
Volume 506.4 Å³ per formula unit, formation energy -116.04 eV per formula unit

* * *

Relaxed crystal structures (±0.03 eV/atom)

### Li3Mn2C4O12
Space group P1 (No. 1), 21 atoms in the conventional cell
Cell: a = 5.244 Å, b = 6.161 Å, c = 8.511 Å, α = 84.11 °, β = 73.78 °, γ = 66.27 °
Li ×1 at 0.5390 0.9450 0.6763
Li ×1 at 0.1632 0.0543 0.3257
Li ×1 at 0.2642 0.5237 0.1435
Mn ×1 at 0.6132 0.5097 0.5252
Mn ×1 at 0.8652 0.0029 0.9956
C ×1 at 0.3110 0.6006 0.7914
C ×1 at 0.9259 0.1165 0.6926
C ×1 at 0.7430 0.8730 0.3029
C ×1 at 0.7494 0.3916 0.2087
O ×1 at 0.1636 0.6455 0.9364
O ×1 at 0.7011 0.0863 0.7832
O ×1 at 0.2287 0.5557 0.6743
O ×1 at 0.5729 0.6009 0.7423
O ×1 at 0.1363 0.0723 0.7521
O ×1 at 0.9296 0.1908 0.5435
O ×1 at 0.6711 0.8116 0.4537
O ×1 at 0.9929 0.8780 0.2396
O ×1 at 0.5251 0.4527 0.3371
O ×1 at 0.9905 0.3703 0.2259
O ×1 at 0.5671 0.9293 0.2139
O ×1 at 0.7025 0.3550 0.0775
Volume 241.7 Å³ per formula unit, formation energy -1.844 eV/atom

### FeSi4O6
Space group Cm (No. 8), 22 atoms in the conventional cell
Cell: a = 11.203 Å, b = 2.856 Å, c = 9.280 Å, β = 96.66 °
Fe ×2 at 0.3691 0.0000 0.8297
Si ×2 at 0.7138 0.5000 0.2481
Si ×2 at 0.3961 0.5000 0.2442
Si ×2 at 0.6184 0.5000 0.0111
Si ×2 at 0.5618 0.5000 0.5189
O ×2 at 0.7380 0.5000 0.9359
O ×2 at 0.5392 0.0000 0.9638
O ×2 at 0.3930 0.5000 0.7241
O ×2 at 0.6582 0.5000 0.3998
O ×2 at 0.4322 0.5000 0.4225
O ×2 at 0.5836 0.0000 0.6048
Volume 147.4 Å³ per formula unit, formation energy -1.859 eV/atom

### Ag4MgAs4S4
Space group Pm (No. 6), 13 atoms in the conventional cell
Cell: a = 5.314 Å, b = 4.449 Å, c = 11.949 Å, β = 91.25 °
Mg ×1 at 0.5312 0.5000 0.7062
Ag ×1 at 0.0497 0.5000 0.1608
Ag ×1 at 0.7540 0.5000 0.3672
Ag ×1 at 0.4257 0.0000 0.3161
Ag ×1 at 0.0083 0.0000 0.8754
As ×1 at 0.1311 0.5000 0.5629
As ×1 at 0.4327 0.5000 0.0379
As ×1 at 0.6421 0.0000 0.0128
As ×1 at 0.9268 0.0000 0.5210
S ×1 at 0.2500 0.5000 0.8636
S ×1 at 0.2667 0.5000 0.3813
S ×1 at 0.7252 0.0000 0.6880
S ×1 at 0.8044 0.0000 0.1903
Volume 282.5 Å³ per formula unit, formation energy -0.162 eV/atom